Relaxed crystal structure (computed, ±0.03 eV/atom)

### Li2Ni4Si4O13
Space group P-1 (No. 2), 46 atoms in the conventional cell
Cell: a = 6.681 Å, b = 7.756 Å, c = 9.825 Å, α = 68.74 °, β = 80.53 °, γ = 77.76 °
Li ×2 at 0.7824 0.4965 0.8750
Li ×2 at 0.2708 0.9372 0.5651
Si ×2 at 0.2729 0.5716 0.8284
Si ×2 at 0.7312 0.8462 0.7167
Si ×2 at 0.3822 0.1479 0.7085
Si ×2 at 0.9312 0.1559 0.7066
Ni ×2 at 0.0866 0.1857 0.9916
Ni ×2 at 0.5736 0.1900 0.9871
Ni ×2 at 0.5820 0.5379 0.6213
Ni ×2 at 0.0847 0.5428 0.6184
O ×2 at 0.8691 0.1074 0.8810
O ×2 at 0.2110 0.7025 0.9308
O ×2 at 0.5082 0.4529 0.8464
O ×2 at 0.0956 0.4441 0.8423
O ×2 at 0.7140 0.7627 0.8924
O ×2 at 0.3880 0.0932 0.8827
O ×2 at 0.8662 0.3717 0.6056
O ×2 at 0.4062 0.3583 0.6046
O ×2 at 0.2850 0.6880 0.6512
O ×2 at 0.7944 0.6875 0.6437
O ×2 at 0.1738 0.1084 0.6756
O ×2 at 0.5231 0.9827 0.6493
O ×2 at 0.8792 0.0045 0.6442
Volume 230.8 Å³ per formula unit, formation energy -2.406 eV/atom

* * *

Crystal structures of Mg6NiSiO8 (±2 kcal/mol)

1) Amm2, 152.3 Å³ per formula unit, relative energy 12.3 kcal/mol
   Mg: 6 O at 2.06–2.21 Å
   Si: 4 O at 1.69–1.82 Å
   Ni: 4 O at 2.11 Å
   O: 0 to 1 Si at 1.69–1.82 Å, 4 to 6 Mg at 2.06–2.21 Å, 0 to 2 Ni at 2.11 Å

2) Cm, 153.4 Å³ per formula unit, relative energy 0.0 kcal/mol
   Mg: 6 O at 2.03–2.18 Å
   Si: 4 O at 1.63–2.09 Å
   Ni: 4 O at 1.96–2.10 Å
   O: 2 to 6 Mg at 2.03–2.18 Å, 0 to 1 Ni at 1.96–2.10 Å, 0 to 1 Si at 1.63–2.09 Å

* * *

Relaxed crystal structure (±0.03 eV/atom)

### Li3NiSiO5
Space group P-1 (No. 2), 20 atoms in the conventional cell
Cell: a = 4.923 Å, b = 5.432 Å, c = 6.345 Å, α = 77.19 °, β = 74.53 °, γ = 73.78 °
Li ×2; neighbours 6 O at 2.00–2.11 Å
Li ×2; neighbours 6 O at 1.97–2.18 Å
Li ×2; neighbours 6 O at 1.94–2.15 Å
Si ×2; neighbours 6 O at 1.68–2.07 Å
Ni ×2; neighbours 6 O at 1.87–2.14 Å
O ×2; neighbours 1 Si at 1.76 Å, 1 Ni at 1.88 Å, 4 Li at 2.00–2.17 Å
O ×2; neighbours 1 Si at 1.76 Å, 1 Ni at 1.87 Å, 4 Li at 2.00–2.18 Å
O ×2; neighbours 2 Si at 1.81–2.07 Å, 1 Ni at 1.89 Å, 3 Li at 2.10–2.15 Å
O ×2; neighbours 1 Si at 1.68 Å, 4 Li at 1.94–2.00 Å, 1 Ni at 2.14 Å
O ×2; neighbours 1 Si at 1.80 Å, 2 Ni at 1.89–2.07 Å, 3 Li at 2.04–2.11 Å
Volume 77.5 Å³ per formula unit, formation energy -2.257 eV/atom

* * *

Isostructural TNiSi2, T = La, Ce, Pr, Nd, Sm, Eu, Gd, Tb, Dy, Ho, Er, Tm and Lu, Cmcm (No. 63) (±0.05 eV/atom)

LaNiSi2: a 4.213 Å; b 16.557 Å; c 4.093 Å; volume per formula unit 71.4 Å³; formation energy -0.830 eV/atom. CeNiSi2: a 4.130 Å; b 16.394 Å; c 4.046 Å; volume per formula unit 68.5 Å³; formation energy -0.881 eV/atom. PrNiSi2: a 4.135 Å; b 16.394 Å; c 4.041 Å; volume per formula unit 68.5 Å³; formation energy -0.859 eV/atom. NdNiSi2: a 4.109 Å; b 16.370 Å; c 4.025 Å; volume per formula unit 67.7 Å³; formation energy -0.861 eV/atom. SmNiSi2: a 4.062 Å; b 16.350 Å; c 3.992 Å; volume per formula unit 66.3 Å³; formation energy -0.857 eV/atom. EuNiSi2: a 4.121 Å; b 16.497 Å; c 3.993 Å; volume per formula unit 67.9 Å³; formation energy -0.623 eV/atom. GdNiSi2: a 4.026 Å; b 16.343 Å; c 3.972 Å; volume per formula unit 65.3 Å³; formation energy -0.848 eV/atom. TbNiSi2: a 3.990 Å; b 16.363 Å; c 3.950 Å; volume per formula unit 64.5 Å³; formation energy -0.854 eV/atom. DyNiSi2: a 3.968 Å; b 16.404 Å; c 3.935 Å; volume per formula unit 64.0 Å³; formation energy -0.851 eV/atom. HoNiSi2: a 3.943 Å; b 16.458 Å; c 3.917 Å; volume per formula unit 63.5 Å³; formation energy -0.847 eV/atom. ErNiSi2: a 3.920 Å; b 16.493 Å; c 3.901 Å; volume per formula unit 63.1 Å³; formation energy -0.839 eV/atom. TmNiSi2: a 3.902 Å; b 16.548 Å; c 3.882 Å; volume per formula unit 62.7 Å³; formation energy -0.821 eV/atom. LuNiSi2: a 3.852 Å; b 16.608 Å; c 3.857 Å; volume per formula unit 61.7 Å³; formation energy -0.796 eV/atom.

* * *

Isostructural T2Ni3Si5, T = Ce, Sm, Dy, Er, Tm and Lu, Ibam (No. 72)

compound: Ce2Ni3Si5, Sm2Ni3Si5, Dy2Ni3Si5, Er2Ni3Si5, Tm2Ni3Si5, Lu2Ni3Si5
a (Å): 9.625, 9.600, 9.566, 9.567, 9.579, 9.587
b (Å): 11.370, 11.212, 11.058, 10.987, 10.948, 10.883
c (Å): 5.736, 5.662, 5.602, 5.569, 5.556, 5.528
T–Si distance (Å): 2.93, 2.88, 2.84, 2.82, 2.82, 2.80
formation energy (eV/atom): -0.807, -0.793, -0.791, -0.780, -0.766, -0.744

* * *

Crystal structures of Mg14NiSi (±10 kJ/mol)

a) Pm, 337.7 Å³ per formula unit, energy above the lowest 0.0 kJ/mol; a = 6.246 Å, b = 9.757 Å, c = 6.314 Å, β = 118.6 °
   Mg: 8 to 12 Mg at 2.90–3.51 Å, 0 to 1 Ni at 2.62–2.98 Å, 0 to 1 Si at 2.74–3.01 Å
   Si: 1 Ni at 2.35 Å, 8 Mg at 2.74–3.01 Å
   Ni: 1 Si at 2.35 Å, 8 Mg at 2.62–2.98 Å
b) P-6m2, 327.6 Å³ per formula unit, energy above the lowest 31.1 kJ/mol; a = 6.203 Å, c = 9.833 Å
   Mg: 10 to 12 Mg at 2.99–3.21 Å, 0 to 2 Ni at 2.96–3.10 Å, 0 to 2 Si at 3.05–3.10 Å
   Si: 12 Mg at 3.05–3.10 Å
   Ni: 12 Mg at 2.96–3.10 Å

* * *

Crystal structures of Mg6NiSi (±1.2 kcal/mol)

1) Amm2, 148.9 Å³ per formula unit, energy above the lowest 4.2 kcal/mol; a = 4.658 Å, b = 6.114 Å, c = 10.459 Å
   Mg (0.000, 0.258, 0.092): 2 Ni at 2.76–3.30 Å, 2 Si at 2.90 Å, 8 Mg at 2.92–3.16 Å
   Mg (0.000, 0.500, 0.837): 10 Mg at 2.92–3.05 Å, 2 Ni at 3.07 Å
   Mg (0.500, 0.235, 0.908): 1 Si at 2.81 Å, 8 Mg at 2.87–3.24 Å, 2 Ni at 2.90 Å
   Mg (0.500, 0.500, 0.668): 10 Mg at 2.92–3.07 Å, 2 Si at 3.06 Å
   Si (0.500, 0.500, 0.178): 2 Ni at 2.74 Å, 8 Mg at 2.81–3.06 Å
   Ni (0.000, 0.500, 0.315): 2 Si at 2.74 Å, 10 Mg at 2.76–3.30 Å

2) Pm, 151.9 Å³ per formula unit, energy above the lowest 0.0 kcal/mol; a = 5.982 Å, b = 4.618 Å, c = 6.001 Å, β = 113.6 °
   Mg (0.693, 0.000, 0.810): 2 Ni at 2.84–3.23 Å, 8 Mg at 2.89–3.41 Å, 2 Si at 3.04 Å
   Mg (0.116, 0.000, 0.396): 1 Ni at 2.79 Å, 1 Si at 2.87 Å, 10 Mg at 2.92–3.41 Å
   Mg (0.871, 0.500, 0.643): 10 Mg at 2.82–3.52 Å, 2 Ni at 3.21 Å
   Mg (0.298, 0.500, 0.152): 2 Ni at 2.72 Å, 2 Si at 2.84 Å, 8 Mg at 2.94–3.52 Å
   Mg (0.359, 0.500, 0.690): 2 Ni at 2.80 Å, 9 Mg at 2.82–3.19 Å
   Mg (0.801, 0.500, 0.137): 2 Si at 2.87 Å, 9 Mg at 2.89–3.16 Å
   Si (0.599, 0.000, 0.272): 1 Ni at 2.33 Å, 7 Mg at 2.84–3.05 Å
   Ni (0.262, 0.000, 0.900): 1 Si at 2.33 Å, 9 Mg at 2.72–3.23 Å

* * *

Crystal structures of Li7Ni3Si2O12 (±4 kcal/mol)

1) P1, 188.1 Å³ per formula unit, relative energy 0.0 kcal/mol; a = 4.801 Å, b = 4.802 Å, c = 9.522 Å, α = 80.3 °, β = 85.7 °, γ = 60.4 °
   Li: 6 O at 1.95–2.22 Å
   Si: 6 O at 1.80–1.82 Å
   Ni: 6 O at 1.85–2.03 Å
   O: 0 to 3 Ni at 1.85–2.03 Å, 3 to 4 Li at 1.95–2.22 Å, 0 to 2 Si at 1.80–1.82 Å
2) P-1, 188.2 Å³ per formula unit, relative energy 0.0 kcal/mol; a = 4.801 Å, b = 4.802 Å, c = 18.837 Å, α = 85.2 °, β = 87.1 °, γ = 60.4 °
   Li: 6 O at 1.95–2.22 Å
   Si: 6 O at 1.80–1.82 Å
   Ni: 6 O at 1.85–2.03 Å
   O: 0 to 3 Ni at 1.85–2.03 Å, 3 to 4 Li at 1.95–2.22 Å, 0 to 2 Si at 1.80–1.82 Å